Relaxed crystal structures (computed, from a machine-learned potential, ±1.2 kcal/mol per atom)

### LiBa2Cd
Space group Fm-3m (No. 225), 16 atoms in the conventional cell
Cell: a = 8.501 Å
Ba ×8 at 0.7500 0.2500 0.2500; neighbours 4 Cd at 3.68 Å, 4 Li at 3.68 Å, 6 Ba at 4.25 Å
Li ×4 at 0.0000 0.5000 0.5000; neighbours 8 Ba at 3.68 Å
Cd ×4 at 0.0000 0.5000 0.0000; neighbours 8 Ba at 3.68 Å
Volume 153.6 Å³ per formula unit, formation energy -13 kcal/mol
Same arrangement of atoms: Dy2AgTl, Lu2CdIn, Sr2HgGe, MgEu2Cd

### MgAl6O10
Space group Cm (No. 8), 136 atoms in the conventional cell
Cell: a = 9.737 Å, b = 5.652 Å, c = 23.059 Å, β = 98.21 °
Mg ×2 at 0.5343 0.0000 0.5840; neighbours 4 O at 1.85–1.97 Å
Mg ×2 at 0.1272 0.0000 0.3759; neighbours 4 O at 1.87–1.93 Å
Mg ×2 at 0.2218 0.5000 0.1656; neighbours 4 O at 1.90–2.00 Å
Mg ×2 at 0.9774 0.5000 0.4272; neighbours 4 O at 1.90–2.05 Å
Al ×2 at 0.3212 0.0000 0.9689; neighbours 4 O at 1.74–1.82 Å
Al ×2 at 0.8022 0.0000 0.9039; neighbours 6 O at 1.85–1.95 Å
Al ×4 at 0.5471 0.2561 0.9043; neighbours 6 O at 1.84–1.98 Å
Al ×2 at 0.4300 0.5000 0.7769; neighbours 4 O at 1.73–1.84 Å
Al ×4 at 0.6516 0.7514 0.7032; neighbours 6 O at 1.79–1.99 Å
Al ×2 at 0.5874 0.0000 0.7982; neighbours 6 O at 1.79–2.02 Å
Al ×2 at 0.2674 0.0000 0.8248; neighbours 4 O at 1.73–1.87 Å
Al ×2 at 0.2123 0.0000 0.6048; neighbours 6 O at 1.81–2.01 Å
Al ×4 at 0.2528 0.2477 0.5029; neighbours 6 O at 1.85–1.93 Å
Al ×2 at 0.1031 0.5000 0.2981; neighbours 6 O at 1.87–1.97 Å
Al ×2 at 0.3725 0.5000 0.6293; neighbours 4 O at 1.74–1.87 Å
Al ×2 at 0.3023 0.5000 0.4016; neighbours 6 O at 1.85–1.96 Å
Al ×2 at 0.0056 0.0000 0.5029; neighbours 6 O at 1.84–1.93 Å
Al ×4 at 0.3488 0.7455 0.2981; neighbours 6 O at 1.86–1.97 Å
Al ×2 at 0.6955 0.5000 0.0927; neighbours 6 O at 1.83–1.99 Å
Al ×4 at 0.9466 0.2489 0.0928; neighbours 6 O at 1.82–2.00 Å
Al ×2 at 0.8973 0.5000 0.1930; neighbours 6 O at 1.81–1.99 Å
Al ×2 at 0.0735 0.0000 0.2208; neighbours 4 O at 1.76–1.83 Å
Al ×2 at 0.1736 0.5000 0.0267; neighbours 4 O at 1.76–1.80 Å
O ×4 at 0.3970 0.2535 0.9445; neighbours 3 Al at 1.74–1.85 Å
O ×2 at 0.4498 0.5000 0.8576; neighbours 4 Al at 1.84–1.92 Å
O ×2 at 0.1436 0.0000 0.9446; neighbours 3 Al at 1.74–1.84 Å
O ×4 at 0.5174 0.7472 0.7570; neighbours 3 Al at 1.73–1.93 Å
O ×2 at 0.4575 0.0000 0.8535; neighbours 4 Al at 1.87–1.98 Å
O ×2 at 0.6459 0.0000 0.9480; neighbours 4 Al at 1.80–1.95 Å
O ×4 at 0.6929 0.7699 0.8551; neighbours 4 Al at 1.87–2.02 Å
O ×2 at 0.5668 0.0000 0.6652; neighbours 2 Al at 1.79 Å, 1 Mg at 1.85 Å
O ×2 at 0.7460 0.0000 0.7552; neighbours 4 Al at 1.79–1.99 Å
O ×4 at 0.1092 0.7748 0.5469; neighbours 3 Al at 1.84–2.01 Å, 1 Mg at 1.96 Å
O ×2 at 0.0593 0.0000 0.6523; neighbours 4 Al at 1.82–1.98 Å
O ×2 at 0.2389 0.0000 0.7489; neighbours 3 Al at 1.73–1.90 Å
O ×4 at 0.2849 0.7511 0.6484; neighbours 3 Al at 1.74–1.94 Å
O ×2 at 0.1565 0.0000 0.4578; neighbours 1 Mg at 1.87 Å, 3 Al at 1.91 Å
O ×2 at 0.3383 0.0000 0.5478; neighbours 3 Al at 1.87–1.92 Å, 1 Mg at 1.97 Å
O ×4 at 0.2078 0.2761 0.3447; neighbours 3 Al at 1.86–1.96 Å, 1 Mg at 1.93 Å
O ×2 at 0.1720 0.5000 0.4526; neighbours 3 Al at 1.85–1.93 Å, 1 Mg at 1.90 Å
O ×2 at 0.3523 0.5000 0.5473; neighbours 4 Al at 1.87–1.93 Å
O ×4 at 0.8937 0.7791 0.4524; neighbours 3 Al at 1.85–1.93 Å, 1 Mg at 1.90 Å
O ×2 at 0.2517 0.5000 0.2533; neighbours 3 Al at 1.90 Å, 1 Mg at 2.00 Å
O ×2 at 0.4325 0.5000 0.3446; neighbours 3 Al at 1.87–1.95 Å, 1 Mg at 1.93 Å
O ×4 at 0.3076 0.7820 0.1442; neighbours 3 Al at 1.81–1.94 Å, 1 Mg at 1.90 Å
O ×2 at 0.7585 0.5000 0.2481; neighbours 4 Al at 1.82–1.98 Å
O ×2 at 0.9466 0.5000 0.3374; neighbours 3 Al at 1.88 Å, 1 Mg at 2.05 Å
O ×2 at 0.8483 0.5000 0.0488; neighbours 4 Al at 1.82–1.92 Å
O ×4 at 0.9952 0.2636 0.2480; neighbours 4 Al at 1.83–1.99 Å
O ×2 at 0.0265 0.5000 0.1441; neighbours 3 Al at 1.81–1.94 Å, 1 Mg at 1.90 Å
O ×2 at 0.3503 0.5000 0.0565; neighbours 3 Al at 1.76–1.83 Å
O ×2 at 0.0469 0.0000 0.1437; neighbours 4 Al at 1.76–2.00 Å
O ×4 at 0.1009 0.7497 0.0563; neighbours 3 Al at 1.76–1.83 Å
Volume 157.0 Å³ per formula unit, formation energy -1338 kcal/mol

### BNH8
Space group Pma2 (No. 28), 20 atoms in the conventional cell
Cell: a = 8.305 Å, b = 4.064 Å, c = 4.013 Å
B ×2 at 0.7500 0.4745 0.4984; neighbours 4 H at 1.22 Å
H ×4 at 0.4235 0.8661 0.9251; neighbours 1 N at 1.02 Å
H ×4 at 0.4337 0.1565 0.2198; neighbours 1 N at 1.03 Å
H ×4 at 0.8695 0.6077 0.6095; neighbours 1 B at 1.22 Å
H ×2 at 0.7500 0.1839 0.5782; neighbours 1 B at 1.22 Å
H ×2 at 0.7500 0.4924 0.1944; neighbours 1 B at 1.22 Å
N ×2 at 0.5000 0.0000 0.0725; neighbours 4 H at 1.02 Å
Volume 67.7 Å³ per formula unit, formation energy -42 kcal/mol